## Crystal structures (computed, ±0.03 eV per atom)

Ba3In2O6
Space group I4/mmm (No. 139), 22 atoms in the conventional cell
Cell: a = 4.170 Å, c = 21.526 Å
Ba ×4 at 0.5000 0.5000 0.1827; neighbours 9 O at 2.56–2.98 Å
Ba ×2 at 0.0000 0.0000 0.5000; neighbours 8 O at 2.75 Å
In ×4 at 0.5000 0.5000 0.3976; neighbours 5 O at 2.07–2.12 Å
O ×4 at 0.5000 0.5000 0.3016; neighbours 1 In at 2.07 Å, 5 Ba at 2.56–2.97 Å
O ×8 at 0.5000 0.0000 0.4164; neighbours 2 In at 2.12 Å, 4 Ba at 2.75–2.98 Å
Volume 187.1 Å³ per formula unit, formation energy -27.59 eV per formula unit
Same arrangement of atoms: Ba3Y2O6, Sr3Fe2O6

---

Ba2In2O5
Space group I4/mmm (No. 139), 18 atoms in the conventional cell
Cell: a = 5.943 Å, c = 8.513 Å
Ba ×4 at 0.0000 0.5000 0.5000; neighbours 10 O at 2.97–2.99 Å
In ×4 at 0.0000 0.0000 0.7313; neighbours 5 O at 1.97–2.11 Å
O ×8 at 0.2500 0.2500 0.7500; neighbours 2 In at 2.11 Å, 4 Ba at 2.99 Å
O ×2 at 0.0000 0.0000 0.5000; neighbours 2 In at 1.97 Å, 4 Ba at 2.97 Å
Volume 150.3 Å³ per formula unit, formation energy -20.24 eV per formula unit

---

Ba2In2O5
Space group Pmm2 (No. 25), 18 atoms in the conventional cell
Cell: a = 4.011 Å, b = 8.527 Å, c = 8.541 Å
Ba ×2 at 0.0000 0.7560 0.2381; neighbours 9 O at 2.67–3.01 Å
Ba ×2 at 0.0000 0.7535 0.7721; neighbours 10 O at 2.77–3.26 Å
In ×1 at 0.5000 0.5000 0.9909; neighbours 5 O at 2.07–2.10 Å
In ×1 at 0.5000 0.5000 0.5088; neighbours 5 O at 2.05–2.18 Å
In ×1 at 0.5000 0.0000 0.4991; neighbours 4 O at 2.03–2.09 Å
In ×1 at 0.5000 0.0000 0.0038; neighbours 6 O at 2.01–2.28 Å
O ×1 at 0.5000 0.5000 0.7489; neighbours 2 In at 2.05–2.07 Å, 4 Ba at 2.96 Å
O ×2 at 0.5000 0.7549 0.4925; neighbours 2 In at 2.09–2.18 Å, 4 Ba at 2.96–3.12 Å
O ×2 at 0.5000 0.7456 0.0094; neighbours 2 In at 2.10–2.17 Å, 4 Ba at 2.80–2.85 Å
O ×1 at 0.0000 0.0000 0.9839; neighbours 2 In at 2.01 Å, 4 Ba at 2.77–3.01 Å
O ×1 at 0.0000 0.5000 0.0577; neighbours 2 In at 2.09 Å, 4 Ba at 2.67–3.26 Å
O ×1 at 0.0000 0.5000 0.4285; neighbours 2 In at 2.12 Å, 2 Ba at 2.72 Å
O ×1 at 0.5000 0.0000 0.2606; neighbours 2 In at 2.04–2.19 Å, 4 Ba at 2.90 Å
O ×1 at 0.5000 0.0000 0.7365; neighbours 2 In at 2.03–2.28 Å, 4 Ba at 2.92 Å
Volume 146.1 Å³ per formula unit, formation energy -20.99 eV per formula unit

---

Ba8In6O17
Space group P-1 (No. 2), 31 atoms in the conventional cell
Cell: a = 6.054 Å, b = 6.073 Å, c = 14.948 Å, α = 78.30 °, β = 89.92 °, γ = 89.66 °
Ba ×2 at 0.7564 0.3244 0.8633; neighbours 10 O at 2.67–3.43 Å
Ba ×2 at 0.7358 0.4491 0.5893; neighbours 8 O at 2.59–3.47 Å
Ba ×2 at 0.7356 0.0390 0.4107; neighbours 8 O at 2.60–3.48 Å
Ba ×2 at 0.7560 0.1882 0.1366; neighbours 10 O at 2.66–3.44 Å
In ×2 at 0.7733 0.5897 0.2805; neighbours 5 O at 2.02–2.17 Å
In ×2 at 0.7362 0.7633 0.0000; neighbours 5 O at 2.02–2.15 Å
In ×2 at 0.7741 0.8690 0.7196; neighbours 5 O at 2.02–2.18 Å
O ×1 at 0.5000 0.5000 0.0000; neighbours 2 In at 2.15 Å, 4 Ba at 2.93 Å
O ×2 at 0.6963 0.6076 0.4154; neighbours 1 In at 2.09 Å, 5 Ba at 2.59–3.48 Å
O ×2 at 0.5008 0.6354 0.7260; neighbours 2 In at 2.17 Å, 4 Ba at 2.90–2.94 Å
O ×2 at 0.8049 0.6232 0.1361; neighbours 2 In at 2.08–2.13 Å, 4 Ba at 2.66–3.44 Å
O ×2 at 0.0003 0.6575 0.6836; neighbours 2 In at 2.02 Å, 4 Ba at 2.63–3.36 Å
O ×2 at 0.8037 0.7604 0.8637; neighbours 2 In at 2.08–2.13 Å, 4 Ba at 2.67–3.43 Å
O ×1 at 0.5000 0.0000 0.0000; neighbours 2 In at 2.02 Å, 4 Ba at 2.98 Å
O ×2 at 0.6963 0.0222 0.5850; neighbours 1 In at 2.09 Å, 5 Ba at 2.60–3.47 Å
O ×2 at 0.0020 0.1325 0.7323; neighbours 2 In at 2.15 Å, 4 Ba at 2.86–3.03 Å
O ×1 at 0.0000 0.0000 0.0000; neighbours 2 In at 2.15 Å, 4 Ba at 2.93 Å
Volume 538.1 Å³ per formula unit, formation energy -74.01 eV per formula unit

---

Ba2In2O5
Space group Pmm2 (No. 25), 9 atoms in the conventional cell
Cell: a = 4.085 Å, b = 8.589 Å, c = 4.218 Å
Ba ×2 at 0.0000 0.7168 0.0094; neighbours 9 O at 2.62–3.13 Å
In ×1 at 0.5000 0.5000 0.5190; neighbours 6 O at 2.04–2.35 Å
In ×1 at 0.5000 0.0000 0.4331; neighbours 4 O at 2.03–2.20 Å
O ×2 at 0.5000 0.7728 0.5614; neighbours 2 In at 2.03–2.35 Å, 4 Ba at 2.82–3.13 Å
O ×1 at 0.5000 0.5000 0.0192; neighbours 2 In at 2.11 Å, 4 Ba at 2.76 Å
O ×1 at 0.0000 0.5000 0.5055; neighbours 2 In at 2.04 Å, 4 Ba at 2.80–2.83 Å
O ×1 at 0.0000 0.0000 0.2374; neighbours 2 In at 2.20 Å, 2 Ba at 2.62 Å
Volume 148.0 Å³ per formula unit, formation energy -21.11 eV per formula unit

---

Ba2InOsO6
Space group Fm-3m (No. 225), 40 atoms in the conventional cell
Cell: a = 8.184 Å
Ba ×8 at 0.2500 0.7500 0.2500; neighbours 12 O at 2.89 Å
In ×4 at 0.5000 0.5000 0.0000; neighbours 6 O at 2.13 Å
Os ×4 at 0.5000 0.0000 0.0000; neighbours 6 O at 1.96 Å
O ×24 at 0.2398 0.5000 0.0000; neighbours 1 Os at 1.96 Å, 1 In at 2.13 Å, 4 Ba at 2.89 Å
Volume 137.1 Å³ per formula unit, formation energy -22.49 eV per formula unit
Same arrangement of atoms: K2AgErCl6, Ba2TmNbO6, Sr2DyReO6, Sr2TbGeO6

---

Ba2In2P3O12
Space group P2_13 (No. 198), 76 atoms in the conventional cell
Cell: a = 10.195 Å
Ba ×4 at 0.0407 0.0407 0.0407; neighbours 12 O at 2.60–3.31 Å
Ba ×4 at 0.7983 0.7983 0.7983; neighbours 12 O at 2.86–3.47 Å
In ×4 at 0.3388 0.3388 0.3388; neighbours 6 O at 2.13–2.18 Å
In ×4 at 0.5776 0.5776 0.5776; neighbours 6 O at 2.23–2.41 Å
P ×12 at 0.0167 0.2353 0.3633; neighbours 4 O at 1.51–1.55 Å
O ×12 at 0.0294 0.1093 0.2861; neighbours 1 P at 1.51 Å, 1 In at 2.41 Å, 2 Ba at 2.60–3.47 Å
O ×12 at 0.0462 0.8432 0.2207; neighbours 1 P at 1.53 Å, 1 In at 2.23 Å, 2 Ba at 2.73–2.95 Å
O ×12 at 0.1496 0.2821 0.4213; neighbours 1 P at 1.55 Å, 1 In at 2.18 Å, 2 Ba at 2.91–3.30 Å
O ×12 at 0.2803 0.5234 0.4170; neighbours 1 P at 1.55 Å, 1 In at 2.13 Å, 2 Ba at 2.86–3.31 Å
Volume 264.9 Å³ per formula unit, formation energy -50.44 eV per formula unit

---

BaPrInWO6
Space group Pnnn (No. 48), 40 atoms in the conventional cell, origin choice 2
Cell: a = 8.480 Å, b = 8.485 Å, c = 8.504 Å
Ba ×2 at 0.7500 0.7500 0.7500; neighbours 12 O at 2.89–3.11 Å
Ba ×2 at 0.2500 0.2500 0.7500; neighbours 12 O at 2.88–3.17 Å
Pr ×4 at 0.0000 0.0000 0.0000; neighbours 6 O at 2.33 Å
In ×2 at 0.7500 0.2500 0.2500; neighbours 4 O at 2.88 Å
In ×2 at 0.2500 0.7500 0.2500; neighbours 4 O at 2.85 Å
W ×4 at 0.5000 0.5000 0.5000; neighbours 6 O at 1.92 Å
O ×8 at 0.7257 0.4937 0.5200; neighbours 1 W at 1.92 Å, 1 Pr at 2.33 Å, 1 In at 2.85 Å, 2 Ba at 2.93–3.17 Å
O ×8 at 0.4805 0.5022 0.7253; neighbours 1 W at 1.92 Å, 1 Pr at 2.34 Å, 1 In at 2.88 Å, 2 Ba at 2.91–3.11 Å
O ×8 at 0.5215 0.7264 0.4990; neighbours 1 W at 1.93 Å, 1 Pr at 2.33 Å, 2 Ba at 2.88 Å
Volume 153.0 Å³ per formula unit, formation energy -26.55 eV per formula unit